# Relaxed crystal structures (calculated, from a machine-learned potential, ±0.03 eV per atom)

### La6Sm2Cr3V5O24
Space group P1 (No. 1), 40 atoms in the conventional cell
Cell: a = 7.750 Å, b = 7.772 Å, c = 7.802 Å, α = 90.10 °, β = 90.57 °, γ = 90.04 °
La ×1 at 0.7668 0.7509 0.7257; neighbours 12 O at 2.41–3.30 Å
La ×1 at 0.2761 0.7508 0.7353; neighbours 12 O at 2.38–3.39 Å
La ×1 at 0.7711 0.7503 0.2359; neighbours 12 O at 2.40–3.28 Å
La ×1 at 0.2638 0.7501 0.2304; neighbours 12 O at 2.37–3.37 Å
La ×1 at 0.7299 0.2492 0.2673; neighbours 12 O at 2.37–3.27 Å
La ×1 at 0.2336 0.2488 0.2749; neighbours 12 O at 2.41–3.31 Å
Sm ×1 at 0.7308 0.2497 0.7740; neighbours 10 O at 2.30–3.13 Å
Sm ×1 at 0.2162 0.2501 0.7664; neighbours 10 O at 2.35–3.22 Å
V ×1 at 0.9988 0.0018 0.9987; neighbours 6 O at 1.96–2.04 Å
V ×1 at 0.4986 0.0024 0.9974; neighbours 6 O at 1.97–2.03 Å
V ×1 at 0.9988 0.4983 0.9987; neighbours 6 O at 1.98–2.02 Å
V ×1 at 0.4987 0.4976 0.9973; neighbours 6 O at 1.97–2.05 Å
V ×1 at 0.5014 0.4977 0.5020; neighbours 6 O at 1.95–2.04 Å
Cr ×1 at 0.0005 0.0019 0.5022; neighbours 6 O at 1.97–2.00 Å
Cr ×1 at 0.5018 0.0021 0.5022; neighbours 6 O at 1.96–2.00 Å
Cr ×1 at 0.0004 0.4981 0.5020; neighbours 6 O at 1.97–2.00 Å
O ×1 at 0.9603 0.7517 0.9700; neighbours 2 V at 1.98–2.00 Å, 4 La at 2.41–3.09 Å
O ×1 at 0.5259 0.7472 0.0421; neighbours 2 V at 1.98–2.03 Å, 4 La at 2.42–3.11 Å
O ×1 at 0.0330 0.7500 0.5459; neighbours 2 Cr at 2.00 Å, 4 La at 2.38–3.14 Å
O ×1 at 0.4541 0.7540 0.4708; neighbours 1 Cr at 1.98 Å, 1 V at 2.04 Å, 4 La at 2.37–3.12 Å
O ×1 at 0.0435 0.2486 0.0282; neighbours 2 V at 1.96–1.98 Å, 2 La at 2.41–3.08 Å, 2 Sm at 2.45–3.12 Å
O ×1 at 0.4668 0.2524 0.9423; neighbours 2 V at 1.97–2.01 Å, 2 Sm at 2.37–2.44 Å, 2 La at 3.18–3.24 Å
O ×1 at 0.9717 0.2500 0.4546; neighbours 2 Cr at 1.97 Å, 2 La at 2.37–2.48 Å, 2 Sm at 3.07–3.13 Å
O ×1 at 0.5571 0.2460 0.5339; neighbours 1 Cr at 1.96 Å, 1 V at 2.02 Å, 2 Sm at 2.30–3.22 Å, 2 La at 2.49–3.20 Å
O ×1 at 0.9577 0.0494 0.7457; neighbours 1 Cr at 1.97 Å, 1 V at 2.03 Å, 2 Sm at 2.36–2.54 Å, 2 La at 2.75–3.39 Å
O ×1 at 0.5392 0.9611 0.7492; neighbours 1 Cr at 1.97 Å, 1 V at 1.99 Å, 2 La at 2.41–2.61 Å, 1 Sm at 2.69 Å
O ×1 at 0.0380 0.9620 0.2550; neighbours 1 Cr at 1.98 Å, 1 V at 2.04 Å, 4 La at 2.41–3.27 Å
O ×1 at 0.4661 0.0405 0.2508; neighbours 1 Cr at 2.00 Å, 1 V at 2.02 Å, 4 La at 2.43–3.27 Å
O ×1 at 0.9586 0.4524 0.7474; neighbours 1 Cr at 1.98 Å, 1 V at 2.01 Å, 2 Sm at 2.38–2.55 Å, 2 La at 2.76–3.38 Å
O ×1 at 0.5402 0.5390 0.7459; neighbours 2 V at 1.95–2.02 Å, 2 La at 2.41–2.63 Å, 1 Sm at 2.70 Å
O ×1 at 0.0365 0.5365 0.2528; neighbours 1 Cr at 1.99 Å, 1 V at 2.02 Å, 4 La at 2.43–3.26 Å
O ×1 at 0.4646 0.4591 0.2541; neighbours 2 V at 1.97–2.05 Å, 4 La at 2.43–3.28 Å
O ×1 at 0.7492 0.0403 0.0314; neighbours 2 V at 1.98 Å, 3 La at 2.46–3.28 Å, 1 Sm at 2.59 Å
O ×1 at 0.2487 0.9675 0.9625; neighbours 2 V at 1.97 Å, 3 La at 2.45–3.27 Å, 1 Sm at 2.69 Å
O ×1 at 0.7511 0.9581 0.4620; neighbours 2 Cr at 1.98 Å, 3 La at 2.40–2.73 Å
O ×1 at 0.2514 0.0467 0.5454; neighbours 2 Cr at 2.00 Å, 1 Sm at 2.35 Å, 3 La at 2.64–3.37 Å
O ×1 at 0.7487 0.4590 0.0324; neighbours 2 V at 1.98 Å, 3 La at 2.46–3.30 Å, 1 Sm at 2.59 Å
O ×1 at 0.2480 0.5335 0.9608; neighbours 2 V at 1.98 Å, 3 La at 2.45–3.31 Å, 1 Sm at 2.68 Å
O ×1 at 0.7520 0.5413 0.4626; neighbours 1 Cr at 1.98 Å, 1 V at 2.00 Å, 3 La at 2.41–2.74 Å
O ×1 at 0.2500 0.4537 0.5440; neighbours 1 Cr at 1.99 Å, 1 V at 2.01 Å, 1 Sm at 2.37 Å, 3 La at 2.63–3.37 Å
Volume 470.0 Å³ per formula unit, formation energy -128.91 eV per formula unit

### La5Sm3Cr6V2O20
Space group P1 (No. 1), 144 atoms in the conventional cell
Cell: a = 10.729 Å, b = 10.880 Å, c = 17.130 Å, α = 72.30 °, β = 72.26 °, γ = 89.88 °
La: neighbours 9 to 10 O at 2.34–3.38 Å
Sm: neighbours 9 to 10 O at 2.28–3.27 Å
V: neighbours 4 O at 1.92–2.06 Å
Cr: neighbours 4 to 6 O at 1.94–2.11 Å
O: neighbours 0 to 2 Cr at 1.94–2.11 Å, 0 to 4 La at 2.34–3.38 Å, 0 to 4 Sm at 2.28–3.27 Å, 0 to 2 V at 1.92–2.06 Å
Volume 451.3 Å³ per formula unit, formation energy -103.26 eV per formula unit